Th polymorphs (computed, machine-learned potential, ±0.15 kcal/mol)

a) Im-3m, 32.5 Å³ per formula unit, relative energy 2.7 kcal/mol; a = 4.019 Å
   Th (0.000, 0.000, 0.000): 14 Th at 3.48–4.02 Å
b) Fm-3m, 32.3 Å³ per formula unit, relative energy 0.0 kcal/mol; a = 5.057 Å
   Th (0.000, 0.000, 0.000): 18 Th at 3.58–5.06 Å


Isostructural ThT2, T = O, S and Se, Pnma (No. 62) (±0.04 eV per atom)

compound  a (Å)  b (Å)  c (Å)  formation energy (eV per formula unit)
ThO2      6.120  3.727  7.063  -12.41
ThS2      7.233  4.237  8.598  -6.92
ThSe2     7.571  4.375  9.040  -6.07


Isostructural Th2Q, Q = Cu, Ag and Au, I4/mcm (No. 140) (±0.07 eV/atom)

compound,a (Å),c (Å),volume per formula unit (Å³),shortest distance from Q (Å),energy of formation (eV/atom)
Th2Cu,7.290,5.731,76.1,2.87,-0.116
Th2Ag,7.576,5.779,82.9,2.89,-0.087
Th2Au,7.439,5.932,82.1,2.97,-0.438


Isostructural LTh3, L = Pm, Sm, Eu, Dy, Ho and Tm, Pm-3m (No. 221) (±6 kJ/mol per atom)

compound  a (Å)  volume per formula unit (Å³)  L–Th distance (Å)  energy of formation (kJ/mol)
PmTh3     5.044  128.3                         3.57               5
SmTh3     5.042  128.2                         3.57               5
EuTh3     5.091  132.0                         3.60               58
DyTh3     5.027  127.0                         3.55               1
HoTh3     5.025  126.9                         3.55               0
TmTh3     5.019  126.5                         3.55               0